Crystal structures (calculated, machine-learned potential, ±0.05 eV per atom)

### Sc2PtGa
Space group Fm-3m (No. 225), 16 atoms in the conventional cell
Cell: a = 6.606 Å
Sc ×8 at 0.7500 0.7500 0.7500; neighbours 4 Pt at 2.86 Å, 4 Ga at 2.86 Å, 6 Sc at 3.30 Å
Ga ×4 at 0.5000 0.0000 0.5000; neighbours 8 Sc at 2.86 Å
Pt ×4 at 0.0000 0.0000 0.5000; neighbours 8 Sc at 2.86 Å
Volume 72.1 Å³ per formula unit, formation energy -3.61 eV per formula unit

### Li3Mn2F9
Space group Cc (No. 9), 56 atoms in the conventional cell
Cell: a = 5.242 Å, b = 8.984 Å, c = 15.247 Å, β = 92.13 °
Li ×4 at 0.1114 0.6329 0.4456; neighbours 4 F at 1.82–1.89 Å
Li ×4 at 0.0190 0.6531 0.2522; neighbours 5 F at 1.91–2.02 Å
Li ×4 at 0.8845 0.6127 0.0530; neighbours 4 F at 1.82–1.91 Å
Mn ×4 at 0.4245 0.7872 0.1485; neighbours 5 F at 1.79–1.98 Å
Mn ×4 at 0.5755 0.8102 0.3467; neighbours 6 F at 1.79–2.33 Å
F ×4 at 0.7745 0.6790 0.7587; neighbours 2 Mn at 1.91–2.03 Å, 1 Li at 2.02 Å
F ×4 at 0.6449 0.1408 0.1338; neighbours 2 Li at 1.82–1.95 Å, 1 Mn at 1.98 Å
F ×4 at 0.4351 0.6584 0.4034; neighbours 1 Mn at 1.79 Å, 1 Li at 1.85 Å
F ×4 at 0.9084 0.7306 0.3649; neighbours 2 Li at 1.82–1.96 Å, 1 Mn at 1.90 Å
F ×4 at 0.6249 0.7612 0.0529; neighbours 1 Mn at 1.84 Å, 2 Li at 1.89 Å
F ×4 at 0.6782 0.0323 0.7832; neighbours 1 Mn at 1.81 Å, 1 Li at 1.91 Å
F ×4 at 0.6591 0.6836 0.2178; neighbours 2 Mn at 1.84–2.33 Å, 1 Li at 1.96 Å
F ×4 at 0.7508 0.5661 0.5936; neighbours 1 Mn at 1.79 Å, 1 Li at 1.87 Å
F ×4 at 0.0093 0.5623 0.9456; neighbours 2 Li at 1.83 Å, 1 Mn at 1.94 Å
Volume 179.4 Å³ per formula unit, formation energy -40.25 eV per formula unit

---

Crystal structures (±1.2 kcal/mol per atom)

V4C3
Space group R3m (No. 160), 21 atoms in the conventional cell
Cell: a = 2.921 Å, c = 27.896 Å
V ×3; neighbours 6 C at 2.08–2.11 Å, 12 V at 2.86–2.94 Å
V ×3; neighbours 3 C at 1.98 Å, 12 V at 2.84–2.92 Å
V ×3; neighbours 3 C at 1.99 Å, 12 V at 2.84–2.92 Å
V ×3; neighbours 6 C at 2.07–2.08 Å, 12 V at 2.84–2.94 Å
C ×3; neighbours 6 V at 1.99–2.08 Å
C ×3; neighbours 6 V at 1.98–2.11 Å
C ×3; neighbours 6 V at 2.07 Å
Volume 68.7 Å³ per formula unit, formation energy −74 kcal/mol
Same arrangement of atoms: Ta4C3, Nb4C3

Na2ZnGaPS2O12
Space group Cc (No. 9), 228 atoms in the conventional cell
Cell: a = 14.881 Å, b = 8.562 Å, c = 21.398 Å, β = 90.79 °
Na ×4; neighbours 7 O at 2.27–2.68 Å
Na ×4; neighbours 8 O at 2.25–2.91 Å
Na ×4; neighbours 7 O at 2.26–2.51 Å
Na ×4; neighbours 6 O at 2.29–2.61 Å
Na ×4; neighbours 6 O at 2.37–2.45 Å
Na ×4; neighbours 7 O at 2.33–2.74 Å
Zn ×4; neighbours 5 O at 1.98–2.09 Å
Zn ×4; neighbours 6 O at 1.93–2.27 Å
Zn ×4; neighbours 6 O at 1.96–2.18 Å
Ga ×4; neighbours 6 O at 1.91–2.09 Å
Ga ×4; neighbours 6 O at 1.85–2.14 Å
Ga ×4; neighbours 6 O at 1.88–2.16 Å
P ×4; neighbours 4 O at 1.51–1.56 Å
P ×4; neighbours 4 O at 1.51–1.57 Å
P ×4; neighbours 4 O at 1.50–1.56 Å
S ×4; neighbours 4 O at 1.44–1.49 Å
S ×4; neighbours 4 O at 1.45–1.49 Å
S ×4; neighbours 4 O at 1.44–1.49 Å
S ×4; neighbours 4 O at 1.47–1.48 Å
S ×4; neighbours 4 O at 1.44–1.50 Å
S ×4; neighbours 4 O at 1.43–1.49 Å
O ×4; neighbours 1 P at 1.51 Å, 1 Zn at 1.98 Å, 1 Na at 2.31 Å
O ×4; neighbours 1 S at 1.44 Å, 1 Zn at 1.99 Å
O ×4; neighbours 1 S at 1.45 Å, 1 Zn at 1.98 Å
O ×4; neighbours 1 P at 1.56 Å, 1 Ga at 1.92 Å, 2 Na at 2.48 Å
O ×4; neighbours 1 S at 1.47 Å, 1 Ga at 1.95 Å
O ×4; neighbours 1 S at 1.49 Å, 1 Ga at 1.96 Å
O ×4; neighbours 1 S at 1.46 Å, 1 Zn at 2.03 Å, 1 Na at 2.74 Å
O ×4; neighbours 1 S at 1.47 Å, 1 Zn at 2.05 Å, 1 Na at 2.35 Å
O ×4; neighbours 1 P at 1.51 Å, 1 Zn at 1.93 Å, 1 Na at 2.27 Å
O ×4; neighbours 1 S at 1.47 Å, 1 Ga at 1.99 Å, 1 Na at 2.91 Å
O ×4; neighbours 1 P at 1.53 Å, 1 Ga at 1.85 Å
O ×4; neighbours 1 S at 1.48 Å, 1 Ga at 2.14 Å, 1 Na at 2.51 Å
O ×4; neighbours 1 S at 1.44 Å, 1 Zn at 2.04 Å
O ×4; neighbours 1 S at 1.43 Å, 1 Zn at 1.96 Å
O ×4; neighbours 1 P at 1.51 Å, 1 Zn at 1.96 Å, 1 Na at 2.29 Å
O ×4; neighbours 1 S at 1.50 Å, 1 Ga at 2.00 Å, 1 Na at 2.68 Å
O ×4; neighbours 1 P at 1.56 Å, 1 Ga at 1.88 Å, 1 Na at 2.50 Å
O ×4; neighbours 1 S at 1.47 Å, 1 Ga at 1.99 Å
O ×4; neighbours 1 S at 1.46 Å, 2 Na at 2.26–2.39 Å
O ×4; neighbours 1 P at 1.50 Å, 1 Zn at 1.98 Å, 1 Na at 2.29 Å
O ×4; neighbours 1 S at 1.47 Å, 1 Zn at 2.09 Å, 2 Na at 2.45–2.49 Å
O ×4; neighbours 1 S at 1.49 Å, 1 Ga at 2.09 Å, 2 Na at 2.26–2.47 Å
O ×4; neighbours 1 S at 1.47 Å, 1 Ga at 2.02 Å, 1 Na at 2.61 Å
O ×4; neighbours 1 P at 1.57 Å, 1 Ga at 1.91 Å, 2 Na at 2.33–2.57 Å
O ×4; neighbours 1 P at 1.51 Å, 1 Zn at 1.96 Å, 1 Na at 2.37 Å
O ×4; neighbours 1 S at 1.46 Å, 1 Zn at 2.21 Å, 2 Na at 2.41–2.43 Å
O ×4; neighbours 1 S at 1.46 Å, 1 Zn at 2.27 Å, 2 Na at 2.35–2.45 Å
O ×4; neighbours 1 S at 1.47 Å, 1 Ga at 1.99 Å, 1 Na at 2.40 Å
O ×4; neighbours 1 S at 1.49 Å, 1 Ga at 2.08 Å, 2 Na at 2.37–2.40 Å
O ×4; neighbours 1 P at 1.56 Å, 1 Ga at 1.91 Å, 2 Na at 2.34–2.43 Å
O ×4; neighbours 1 S at 1.44 Å, 1 Zn at 2.10 Å, 1 Na at 2.35 Å
O ×4; neighbours 1 P at 1.53 Å, 1 Zn at 2.05 Å, 2 Na at 2.25–2.58 Å
O ×4; neighbours 1 S at 1.47 Å, 1 Zn at 2.18 Å, 2 Na at 2.60–2.74 Å
O ×4; neighbours 1 P at 1.56 Å, 1 Ga at 1.92 Å, 2 Na at 2.37–2.74 Å
O ×4; neighbours 1 S at 1.48 Å, 1 Ga at 1.97 Å, 1 Na at 2.33 Å
O ×4; neighbours 1 S at 1.49 Å, 1 Ga at 2.16 Å, 2 Na at 2.35–2.41 Å
Volume 227.2 Å³ per formula unit, formation energy −895 kcal/mol

MgCu2WS4
Space group Cm (No. 8), 16 atoms in the conventional cell
Cell: a = 8.338 Å, b = 8.118 Å, c = 3.878 Å, β = 91.04 °
Mg ×2; neighbours 6 S at 2.53–2.59 Å
Cu ×4; neighbours 4 S at 2.30–2.40 Å
W ×2; neighbours 6 S at 2.42–2.58 Å
S ×2; neighbours 2 Cu at 2.35 Å, 2 W at 2.52–2.58 Å, 1 Mg at 2.59 Å
S ×4; neighbours 2 Cu at 2.30–2.40 Å, 1 W at 2.42 Å, 2 Mg at 2.53–2.57 Å
S ×2; neighbours 2 Cu at 2.34 Å, 2 W at 2.44–2.48 Å, 1 Mg at 2.57 Å
Volume 131.2 Å³ per formula unit, formation energy −116 kcal/mol

Na3Ga2Ti2P5SO24
Space group P1 (No. 1), 111 atoms in the conventional cell
Cell: a = 8.491 Å, b = 8.502 Å, c = 21.484 Å, α = 90.08 °, β = 90.09 °, γ = 119.95 °
Na: neighbours 6 to 8 O at 2.27–2.85 Å
Ti: neighbours 6 O at 1.82–2.11 Å
Ga: neighbours 6 O at 1.87–2.03 Å
P: neighbours 4 O at 1.50–1.56 Å
S: neighbours 4 O at 1.45–1.48 Å
O: neighbours 0 to 1 S at 1.45–1.48 Å, 0 to 1 Ti at 1.82–2.11 Å, 0 to 1 P at 1.50–1.56 Å, 0 to 2 Na at 2.27–2.85 Å, 0 to 1 Ga at 1.87–2.03 Å
Volume 447.9 Å³ per formula unit, formation energy −2177 kcal/mol

CeYPd2Al2
Space group Pm (No. 6), 18 atoms in the conventional cell
Cell: a = 7.303 Å, b = 3.970 Å, c = 12.539 Å, β = 90.33 °
Ce ×1; neighbours 6 Pd at 2.94–4.21 Å, 6 Al at 3.21–3.35 Å, 3 Y at 3.74–3.77 Å, 3 Ce at 3.77–3.97 Å
Ce ×1; neighbours 6 Pd at 2.95–4.22 Å, 6 Al at 3.22–3.34 Å, 3 Ce at 3.76–3.97 Å, 3 Y at 3.76–3.82 Å
Ce ×1; neighbours 6 Pd at 2.95–4.23 Å, 6 Al at 3.22–3.35 Å, 4 Ce at 3.76–3.97 Å, 2 Y at 3.79–3.81 Å
Y ×1; neighbours 5 Pd at 2.94–3.00 Å, 6 Al at 3.18–3.27 Å, 2 Ce at 3.74–3.76 Å, 4 Y at 3.79–3.97 Å
Y ×1; neighbours 5 Pd at 2.94–3.00 Å, 6 Al at 3.20–3.29 Å, 4 Ce at 3.77–3.82 Å, 2 Y at 3.97 Å
Y ×1; neighbours 5 Pd at 2.94–3.00 Å, 6 Al at 3.17–3.28 Å, 2 Ce at 3.75 Å, 4 Y at 3.79–3.97 Å
Al ×1; neighbours 4 Pd at 2.61–2.95 Å, 2 Al at 2.95–2.99 Å, 4 Ce at 3.22–3.35 Å, 2 Y at 3.25 Å
Al ×1; neighbours 4 Pd at 2.61–2.85 Å, 2 Al at 2.94–2.96 Å, 2 Ce at 3.21 Å, 4 Y at 3.27–3.29 Å
Al ×1; neighbours 4 Pd at 2.61–2.93 Å, 2 Al at 2.94–2.99 Å, 4 Ce at 3.22–3.34 Å, 2 Y at 3.26 Å
Al ×1; neighbours 4 Pd at 2.64–2.86 Å, 1 Al at 2.95 Å, 4 Y at 3.18–3.28 Å, 2 Ce at 3.34 Å
Al ×1; neighbours 4 Pd at 2.65–2.83 Å, 1 Al at 2.99 Å, 2 Y at 3.20 Å, 4 Ce at 3.34 Å
Al ×1; neighbours 4 Pd at 2.64–2.87 Å, 2 Al at 2.96–2.99 Å, 4 Y at 3.17–3.27 Å, 2 Ce at 3.35 Å
Pd ×1; neighbours 3 Al at 2.83–2.93 Å, 2 Y at 2.94 Å, 4 Ce at 2.95 Å
Pd ×1; neighbours 3 Al at 2.76–2.86 Å, 4 Y at 2.94–2.96 Å, 2 Ce at 2.95 Å
Pd ×1; neighbours 3 Al at 2.81–2.95 Å, 2 Y at 2.94 Å, 4 Ce at 2.96 Å
Pd ×1; neighbours 3 Al at 2.76–2.87 Å, 4 Y at 2.94 Å, 2 Ce at 2.94 Å
Pd ×1; neighbours 6 Al at 2.61–2.65 Å, 1 Y at 3.00 Å, 3 Ce at 3.08–4.22 Å
Pd ×1; neighbours 6 Al at 2.61–2.64 Å, 2 Y at 3.00 Å, 3 Ce at 3.09–4.23 Å
Volume 121.2 Å³ per formula unit, formation energy −122 kcal/mol

LaLuTl2
Space group Fm-3m (No. 225), 16 atoms in the conventional cell
Cell: a = 7.613 Å
La ×4; neighbours 8 Tl at 3.30 Å, 6 Lu at 3.81 Å
Lu ×4; neighbours 8 Tl at 3.30 Å, 6 La at 3.81 Å
Tl ×8; neighbours 4 Lu at 3.30 Å, 4 La at 3.30 Å
Volume 110.3 Å³ per formula unit, formation energy −47 kcal/mol
Same arrangement of atoms: SmTmTl2, DyLuCd2, NaEuTl2, PmHoAl2